Relaxed crystal structures (computed, machine-learned potential, ±5 kJ/mol per atom)

### Cs4PbBr6
Space group R-3c (No. 167), 66 atoms in the conventional cell
Cell: a = 13.525 Å, c = 17.113 Å
Cs ×6 at 0.3333 0.6667 0.4167
Cs ×18 at 0.3767 0.0000 0.7500
Pb ×6 at 0.3333 0.6667 0.1667
Br ×36 at 0.1390 0.5018 0.5646
Volume 451.8 Å³ per formula unit, formation energy -1890 kJ/mol
Same arrangement of atoms: Cs4PbCl6, Sr4HfO6, Ca4PtO6, Li4OsH6

---

### BaMgSnF7
Space group P2_1/c (No. 14), 40 atoms in the conventional cell
Cell: a = 5.437 Å, b = 10.593 Å, c = 9.651 Å, β = 94.24 °
Ba ×4 at 0.2474 0.3396 0.0229
Mg ×4 at 0.7933 0.3570 0.7084
Sn ×4 at 0.2822 0.5815 0.6473
F ×4 at 0.3685 0.4885 0.3754
F ×4 at 0.1164 0.1055 0.1294
F ×4 at 0.0125 0.7013 0.7260
F ×4 at 0.6310 0.4717 0.1525
F ×4 at 0.3019 0.7815 0.9737
F ×4 at 0.4782 0.7450 0.7260
F ×4 at 0.1231 0.9427 0.6232
Volume 138.6 Å³ per formula unit, formation energy -3206 kJ/mol

---

### NbCr4Al
Space group P-3m1 (No. 164), 12 atoms in the conventional cell
Cell: a = 4.912 Å, c = 7.837 Å
Nb ×2 at 0.6667 0.3333 0.9366
Al ×2 at 0.3333 0.6667 0.4339
Cr ×1 at 0.0000 0.0000 0.5000
Cr ×1 at 0.0000 0.0000 0.0000
Cr ×6 at 0.8290 0.1710 0.2553
Volume 81.9 Å³ per formula unit, formation energy 18 kJ/mol
Same arrangement of atoms: HfTiFe4, ZrNbFe4, ZrTiFe4, YThRe4

---

### YbZnGa3
Space group I4mm (No. 107), 10 atoms in the conventional cell
Cell: a = 4.141 Å, c = 10.971 Å
Yb ×2 at 0.5000 0.5000 0.4995
Zn ×2 at 0.5000 0.5000 0.1119
Ga ×2 at 0.0000 0.0000 0.3925
Ga ×4 at 0.0000 0.5000 0.2481
Volume 94.1 Å³ per formula unit, formation energy -205 kJ/mol
Same arrangement of atoms: CaPtGa3, EuZnIn3, BeCeAl3

---

### Na3ZnNbSiP2O12
Space group Cc (No. 9), 240 atoms in the conventional cell
Cell: a = 15.449 Å, b = 8.867 Å, c = 21.567 Å, β = 90.47 °
Na ×4 at 0.0082 0.0027 0.5062
Na ×4 at 0.1717 0.4884 0.1760
Na ×4 at 0.3262 0.0523 0.8426
Na ×4 at 0.0097 0.6460 0.7596
Na ×4 at 0.3085 0.6970 0.7699
Na ×4 at 0.1784 0.1483 0.4120
Na ×4 at 0.4791 0.1556 0.4190
Na ×4 at 0.3456 0.6200 0.0808
Na ×4 at 0.0124 0.6827 0.0885
Nb ×4 at 0.4983 0.4898 0.3519
Nb ×4 at 0.1691 0.4938 0.0223
Nb ×4 at 0.3364 0.0035 0.6863
Zn ×4 at 0.0058 0.0088 0.6463
Zn ×4 at 0.1626 0.5101 0.3164
Zn ×4 at 0.3330 0.9853 0.9827
Si ×4 at 0.0032 0.3050 0.7431
Si ×4 at 0.3107 0.3552 0.4145
Si ×4 at 0.4851 0.8412 0.0794
P ×4 at 0.3565 0.3628 0.7422
P ×4 at 0.1500 0.8780 0.7517
P ×4 at 0.1635 0.7956 0.4142
P ×4 at 0.0180 0.3426 0.4182
P ×4 at 0.3244 0.2766 0.0819
P ×4 at 0.1879 0.8436 0.0780
O ×4 at 0.4978 0.7109 0.6820
O ×4 at 0.3932 0.4129 0.6817
O ×4 at 0.0967 0.9333 0.6993
O ×4 at 0.4907 0.3148 0.3045
O ×4 at 0.1092 0.0672 0.3148
O ×4 at 0.4279 0.6115 0.2954
O ×4 at 0.1704 0.7083 0.3557
O ×4 at 0.0514 0.4196 0.3607
O ×4 at 0.2425 0.3821 0.3610
O ×4 at 0.1574 0.3192 0.9709
O ×4 at 0.2679 0.5746 0.9799
O ×4 at 0.0810 0.6133 0.9745
O ×4 at 0.3083 0.1614 0.0338
O ×4 at 0.2286 0.8747 0.0167
O ×4 at 0.4329 0.8811 0.0187
O ×4 at 0.3221 0.8052 0.6474
O ×4 at 0.4296 0.0753 0.6394
O ×4 at 0.2486 0.1005 0.6326
O ×4 at 0.4064 0.6327 0.5742
O ×4 at 0.4943 0.3349 0.5872
O ×4 at 0.0968 0.0996 0.5818
O ×4 at 0.0724 0.8754 0.4170
O ×4 at 0.0263 0.1684 0.4145
O ×4 at 0.4042 0.4466 0.4049
O ×4 at 0.0811 0.5804 0.2502
O ×4 at 0.1569 0.2924 0.2519
O ×4 at 0.2741 0.5562 0.2564
O ×4 at 0.2473 0.3917 0.0841
O ×4 at 0.1855 0.6667 0.0863
O ×4 at 0.0769 0.4371 0.0803
O ×4 at 0.2331 0.0895 0.9219
O ×4 at 0.3332 0.8209 0.9140
O ×4 at 0.4262 0.1104 0.9290
O ×4 at 0.4117 0.9080 0.7482
O ×4 at 0.3470 0.1881 0.7442
O ×4 at 0.2434 0.9449 0.7512
Volume 246.2 Å³ per formula unit, formation energy -4951 kJ/mol

---

### Dy3AlC
Space group Pm-3m (No. 221), 5 atoms in the conventional cell
Cell: a = 4.845 Å
Dy ×3 at 0.0000 0.5000 0.5000
Al ×1 at 0.0000 0.0000 0.0000
C ×1 at 0.5000 0.5000 0.5000
Volume 113.7 Å³ per formula unit, formation energy -244 kJ/mol
Same arrangement of atoms: NiFe3N, Gd3AlC, Ti3AlC